ZnX2O4 (Cm), X = V, Cr, Fe and Co (calculated, from a machine-learned potential, ±0.03 eV per atom)

- ZnV2O4: a 10.333 Å, b 5.939 Å, c 14.571 Å, β 90.1 °, volume per formula unit 74.5 Å³, X–O distance 1.88 Å, formation energy from the elements -15.95 eV per formula unit
- ZnCr2O4: a 10.081 Å, b 5.913 Å, c 14.599 Å, β 94.7 °, volume per formula unit 72.3 Å³, X–O distance 1.85 Å, formation energy from the elements -14.28 eV per formula unit
- ZnFe2O4: a 10.278 Å, b 5.928 Å, c 14.494 Å, β 90.3 °, volume per formula unit 73.6 Å³, X–O distance 1.87 Å, formation energy from the elements -12.09 eV per formula unit
- ZnCo2O4: a 10.078 Å, b 5.743 Å, c 14.102 Å, β 90.3 °, volume per formula unit 68.0 Å³, X–O distance 1.84 Å, formation energy from the elements -9.56 eV per formula unit

* * *

Lowest-energy products of mixtures of solids, 0 K

ZnO + MoO2: no products of lower energy found
10 PdSe + 7 Hf = 2 HfPd5 + 5 HfSe2   -2254 ± 100 kJ/mol
DyF3 + XeF6: no products of lower energy found
HgSe + MgSe: no products of lower energy found
3 SnBr2 + 2 AuBr3 = 2 Au + 3 SnBr4   -309 ± 30 kJ/mol
TbBr3 + Co: no products of lower energy found
2 Nb2O5 + Zn = 2 NbO2 + ZnNb2O6   -62 ± 30 kJ/mol
TlF3 + MgF2: no products of lower energy found

* * *

2 ZnO + Ti → 2 Zn + TiO2   -244 ± 10 kJ/mol
5 AgBr + 2 Ta → 5 Ag + Ta2Br5   -222 ± 20 kJ/mol
Zr3N4 + SmN: no products of lower energy found
PbI2 + Fe: no products of lower energy found
RuBr3 + BeBr2: no products of lower energy found
NiCl2 + RbCl → RbNiCl3   -24 ± 4 kJ/mol